## Polymorphs of HfSb (calculated, from a machine-learned potential, ±0.3 kcal/mol)

a) Cmcm, 44.8 Å³ per formula unit, energy above the lowest 0.1 kcal/mol
   Hf: 5 Sb at 2.81–2.97 Å, 8 Hf at 3.33–3.79 Å
   Hf: 7 Sb at 2.91–3.07 Å, 7 Hf at 3.33–3.94 Å
   Sb: 7 Hf at 2.88–2.97 Å
   Sb: 6 Hf at 2.81–3.07 Å, 3 Sb at 3.20–3.24 Å

b) P2_13, 43.2 Å³ per formula unit, energy above the lowest 0.0 kcal/mol
   Hf: 7 Sb at 2.90–3.06 Å, 6 Hf at 3.43 Å
   Sb: 7 Hf at 2.90–3.06 Å

* * *

## Polymorphs of HfTiN2 (±0.6 kcal/mol)

A) P4/mmm, 42.5 Å³ per formula unit, relative energy 0.7 kcal/mol; a = 3.111 Å, c = 4.391 Å
   Hf (0.500, 0.500, 0.000): 6 N at 2.20 Å
   Ti (0.000, 0.000, 0.500): 6 N at 2.20 Å
   N (0.500, 0.500, 0.500): 2 Hf at 2.20 Å, 4 Ti at 2.20 Å
   N (0.000, 0.000, 0.000): 2 Ti at 2.20 Å, 4 Hf at 2.20 Å

B) R-3m, 42.2 Å³ per formula unit, relative energy 0.0 kcal/mol; a = 3.115 Å, c = 15.077 Å
   Hf (0.667, 0.333, 0.333): 6 N at 2.22 Å
   Ti (0.333, 0.667, 0.167): 6 N at 2.17 Å
   N (0.667, 0.333, 0.086): 3 Ti at 2.17 Å, 3 Hf at 2.22 Å

* * *

## Polymorphs of HfTiRu2

a) P4/mmm, 62.2 Å³ per formula unit, energy above the lowest 1.0 kcal/mol; a = 4.444 Å, c = 3.152 Å
   Hf (0.500, 0.500, 0.500): 8 Ru at 2.72 Å, 4 Ti at 3.14 Å, 2 Hf at 3.15 Å
   Ti (0.000, 0.000, 0.500): 8 Ru at 2.72 Å, 4 Hf at 3.14 Å, 2 Ti at 3.15 Å
   Ru (0.000, 0.500, 0.000): 4 Hf at 2.72 Å, 4 Ti at 2.72 Å, 6 Ru at 3.14 Å

b) P4/mmm, 62.1 Å³ per formula unit, energy above the lowest 0.0 kcal/mol; a = 3.143 Å, c = 6.289 Å
   Hf (0.000, 0.000, 0.000): 8 Ru at 2.76 Å, 4 Hf at 3.14 Å, 2 Ti at 3.14 Å
   Ti (0.000, 0.000, 0.500): 8 Ru at 2.68 Å, 4 Ti at 3.14 Å, 2 Hf at 3.14 Å
   Ru (0.500, 0.500, 0.261): 4 Ti at 2.68 Å, 4 Hf at 2.76 Å, 6 Ru at 3.01–3.28 Å

* * *

## Polymorphs of HfV2 (±7 meV/atom)

a) Fd-3m, 49.5 Å³ per formula unit, energy above the lowest 2 meV/atom
   Hf: 12 V at 3.04 Å, 4 Hf at 3.18 Å
   V: 6 V at 2.60 Å, 6 Hf at 3.04 Å
b) I2_12_12_1, 49.5 Å³ per formula unit, energy above the lowest 0 meV/atom
   Hf: 12 V at 2.92–3.14 Å, 4 Hf at 3.13–3.24 Å
   V: 6 V at 2.56–2.67 Å, 6 Hf at 2.92–3.14 Å
   V: 6 V at 2.48–2.67 Å, 6 Hf at 3.03–3.14 Å

* * *

## Polymorphs of HfVSi (±0.5 kcal/mol)

a) P4/nmm, 47.6 Å³ per formula unit, relative energy 0.0 kcal/mol; a = 3.653 Å, c = 7.130 Å; origin choice 2
   Hf (0.250, 0.250, 0.360): 5 Si at 2.70–2.79 Å, 4 V at 3.15 Å, 8 Hf at 3.26–3.65 Å
   V (0.250, 0.750, 0.000): 4 Si at 2.54 Å, 8 V at 2.58–3.65 Å, 4 Hf at 3.15 Å
   Si (0.250, 0.250, 0.752): 4 V at 2.54 Å, 5 Hf at 2.70–2.79 Å

b) Amm2, 47.1 Å³ per formula unit, relative energy 21.8 kcal/mol; a = 8.465 Å, b = 5.168 Å, c = 8.611 Å
   Hf (0.185, 0.000, 0.332): 7 Si at 2.93–3.00 Å, 5 V at 3.01 Å, 4 Hf at 3.09–3.13 Å
   Hf (0.311, 0.000, 0.668): 5 Si at 2.82–3.03 Å, 7 V at 2.97–3.04 Å, 4 Hf at 3.09–3.21 Å
   V (0.000, 0.000, 0.840): 6 Si at 2.48–2.56 Å, 6 Hf at 3.02 Å
   V (0.500, 0.236, 0.412): 4 V at 2.43–2.73 Å, 2 Si at 2.54 Å, 6 Hf at 2.97–3.01 Å
   V (0.500, 0.000, 0.168): 4 V at 2.43–2.59 Å, 2 Si at 2.53 Å, 6 Hf at 3.02–3.04 Å
   Si (0.261, 0.000, 0.992): 4 V at 2.53–2.56 Å, 6 Hf at 2.82–3.03 Å
   Si (0.000, 0.761, 0.591): 1 Si at 2.47 Å, 2 V at 2.48–2.54 Å, 6 Hf at 2.93–2.99 Å

* * *

## Polymorphs of HfW2

a) Fd-3m, 54.3 Å³ per formula unit, energy above the lowest 0.0 kcal/mol
   Hf: 12 W at 3.14 Å, 4 Hf at 3.28 Å
   W: 6 W at 2.68 Å, 6 Hf at 3.14 Å
b) Fmmm, 51.8 Å³ per formula unit, energy above the lowest 19.2 kcal/mol
   Hf: 6 Hf at 2.84–3.22 Å, 8 W at 2.88–3.34 Å
   W: 10 W at 2.66–3.22 Å, 4 Hf at 2.88–3.34 Å